## Li3AlFe2O6 polymorphs (calculated, ±7 meV/atom)

A) P-1, 119.0 Å³ per formula unit, relative energy 0 meV/atom
   Li: 5 O at 1.92–2.18 Å
   Al: 5 O at 1.78–2.00 Å
   Fe: 5 O at 1.86–2.09 Å
   O: 0 to 1 Al at 1.78–2.00 Å, 1 to 2 Fe at 1.86–2.09 Å, 2 to 3 Li at 1.92–2.18 Å

B) P2_1/c, 119.6 Å³ per formula unit, relative energy 20 meV/atom
   Li: 5 O at 1.90–2.18 Å
   Al: 5 O at 1.78–1.96 Å
   Fe: 5 O at 1.79–2.11 Å
   O: 1 to 2 Fe at 1.79–2.11 Å, 0 to 1 Al at 1.78–1.96 Å, 2 to 4 Li at 1.90–2.18 Å

## Li3As polymorphs (±3 kJ/mol)

a) P6_3/mmc, 63.0 Å³ per formula unit, relative energy 0.0 kJ/mol
   Li: 3 As at 2.50 Å, 6 Li at 2.81 Å
   Li: 7 Li at 2.56–2.83 Å, 4 As at 2.59–2.81 Å
   As: 11 Li at 2.50–2.81 Å
b) P-3c1, 60.6 Å³ per formula unit, relative energy 18.3 kJ/mol
   Li: 6 Li at 2.64 Å, 6 As at 3.05 Å
   Li: 3 As at 2.54 Å, 6 Li at 2.75 Å
   Li: 7 Li at 2.42–2.88 Å, 4 As at 2.54–2.80 Å
   As: 12 Li at 2.54–3.05 Å

## Li3AuN2 polymorphs (±7 meV/atom)

A) Ia-3, 64.9 Å³ per formula unit, relative energy 267 meV/atom; a = 10.127 Å
   Li: 3 N at 2.00–2.16 Å
   Au: 3 N at 2.10 Å
   N: 4 to 6 Li at 2.00–2.16 Å, 0 to 2 Au at 2.10 Å
B) P-1, 77.8 Å³ per formula unit, relative energy 0 meV/atom; a = 7.108 Å, b = 7.290 Å, c = 7.367 Å, α = 65.4 °, β = 63.7 °, γ = 79.0 °
   Li: 1 to 3 N at 2.03–2.53 Å
   Au: 2 Au at 2.77–2.96 Å
   N: 2 N at 1.37 Å, 3 to 4 Li at 2.03–2.53 Å